# Relaxed crystal structure (computed, machine-learned potential, ±0.03 eV per atom)

CsTaB2O6
Space group Pmn2_1 (No. 31), 20 atoms in the conventional cell
Cell: a = 7.541 Å, b = 3.926 Å, c = 9.713 Å
Cs ×2; neighbours 17 O at 3.08–3.94 Å
Ta ×2; neighbours 6 O at 1.83–2.10 Å
B ×4; neighbours 3 O at 1.35–1.40 Å
O ×4; neighbours 1 B at 1.35 Å, 1 Ta at 1.95 Å, 4 Cs at 3.26–3.94 Å
O ×4; neighbours 1 B at 1.35 Å, 1 Ta at 2.01 Å, 2 Cs at 3.08–3.23 Å
O ×2; neighbours 2 Ta at 1.83–2.10 Å, 3 Cs at 3.82–3.92 Å
O ×2; neighbours 2 B at 1.40 Å, 2 Cs at 3.15 Å
Volume 143.8 Å³ per formula unit, formation energy -28.51 eV per formula unit